Relaxed crystal structures (calculated, ±0.03 eV/atom)

Li2FeSnP2O8
Space group P2_1 (No. 4), 28 atoms in the conventional cell
Cell: a = 4.756 Å, b = 6.103 Å, c = 11.695 Å, β = 91.85 °
Li ×2 at 0.8735 0.9483 0.0551; neighbours 4 O at 1.90–2.13 Å
Li ×2 at 0.4614 0.0116 0.4884; neighbours 5 O at 2.00–2.35 Å
Fe ×2 at 0.9004 0.7548 0.3070; neighbours 6 O at 2.06–2.23 Å
Sn ×2 at 0.4414 0.2607 0.2271; neighbours 5 O at 2.20–2.51 Å
P ×2 at 0.3047 0.7543 0.1401; neighbours 4 O at 1.51–1.57 Å
P ×2 at 0.8986 0.2490 0.4202; neighbours 4 O at 1.53–1.56 Å
O ×2 at 0.8026 0.2214 0.9818; neighbours 1 P at 1.51 Å, 2 Li at 1.90–2.13 Å
O ×2 at 0.6228 0.7779 0.1541; neighbours 1 P at 1.52 Å, 1 Li at 1.98 Å, 1 Fe at 2.19 Å
O ×2 at 0.2153 0.2426 0.4003; neighbours 1 P at 1.53 Å, 1 Li at 2.08 Å, 1 Sn at 2.33 Å
O ×2 at 0.1798 0.7566 0.4544; neighbours 1 P at 1.53 Å, 2 Li at 2.08–2.35 Å, 1 Fe at 2.14 Å
O ×2 at 0.1518 0.9589 0.1897; neighbours 1 P at 1.57 Å, 1 Li at 2.02 Å, 1 Fe at 2.23 Å, 1 Sn at 2.33 Å
O ×2 at 0.1971 0.5664 0.2184; neighbours 1 P at 1.56 Å, 1 Fe at 2.12 Å, 1 Sn at 2.20 Å
O ×2 at 0.7515 0.4513 0.3633; neighbours 1 P at 1.56 Å, 1 Li at 2.07 Å, 1 Fe at 2.10 Å, 1 Sn at 2.43 Å
O ×2 at 0.7448 0.0464 0.3667; neighbours 1 P at 1.56 Å, 1 Li at 2.00 Å, 1 Fe at 2.06 Å, 1 Sn at 2.51 Å
Volume 169.6 Å³ per formula unit, formation energy -2.290 eV/atom

Li6FeVC2P2O14
Space group Pm (No. 6), 26 atoms in the conventional cell
Cell: a = 4.895 Å, b = 6.410 Å, c = 8.405 Å, β = 96.57 °
Li ×1 at 0.1982 0.5000 0.1045; neighbours 4 O at 1.86–2.07 Å
Li ×1 at 0.8018 0.0000 0.8972; neighbours 4 O at 1.87–2.10 Å
Li ×2 at 0.7325 0.7262 0.2745; neighbours 5 O at 2.09–2.20 Å
Li ×2 at 0.2687 0.2349 0.7263; neighbours 5 O at 2.12–2.18 Å
V ×1 at 0.2096 0.0000 0.3260; neighbours 6 O at 2.04–2.19 Å
Fe ×1 at 0.7878 0.5000 0.6698; neighbours 6 O at 2.03–2.25 Å
P ×1 at 0.2686 0.5000 0.4087; neighbours 4 O at 1.52–1.55 Å
P ×1 at 0.7313 0.0000 0.5906; neighbours 4 O at 1.52–1.54 Å
C ×1 at 0.3342 0.0000 0.0381; neighbours 3 O at 1.28 Å
C ×1 at 0.6667 0.5000 0.9626; neighbours 3 O at 1.28–1.29 Å
O ×1 at 0.0830 0.0000 0.0677; neighbours 1 C at 1.28 Å, 1 Li at 1.87 Å, 1 V at 2.19 Å
O ×1 at 0.5975 0.5000 0.1052; neighbours 1 C at 1.28 Å, 3 Li at 1.95–2.09 Å
O ×1 at 0.5193 0.0000 0.1608; neighbours 1 C at 1.29 Å, 1 V at 2.17 Å, 2 Li at 2.20 Å
O ×1 at 0.8354 0.0000 0.4274; neighbours 1 P at 1.52 Å, 1 V at 2.11 Å, 2 Li at 2.20 Å
O ×1 at 0.5867 0.5000 0.4300; neighbours 1 P at 1.55 Å, 2 Li at 2.13 Å, 1 Fe at 2.14 Å
O ×1 at 0.4142 0.0000 0.5680; neighbours 1 P at 1.54 Å, 1 V at 2.16 Å, 2 Li at 2.18 Å
O ×1 at 0.1685 0.5000 0.5730; neighbours 1 P at 1.52 Å, 1 Fe at 2.12 Å, 2 Li at 2.15 Å
O ×1 at 0.4812 0.5000 0.8399; neighbours 1 C at 1.29 Å, 2 Li at 2.16 Å, 1 Fe at 2.19 Å
O ×1 at 0.4003 0.0000 0.8953; neighbours 1 C at 1.28 Å, 3 Li at 1.96–2.12 Å
O ×1 at 0.9179 0.5000 0.9355; neighbours 1 C at 1.28 Å, 1 Li at 1.86 Å, 1 Fe at 2.25 Å
O ×2 at 0.1596 0.6847 0.3034; neighbours 1 P at 1.54 Å, 1 V at 2.04 Å, 2 Li at 2.07–2.09 Å
O ×2 at 0.8381 0.8128 0.6957; neighbours 1 P at 1.54 Å, 1 Fe at 2.03 Å, 2 Li at 2.10–2.12 Å
Volume 262.0 Å³ per formula unit, formation energy -2.275 eV/atom